Relaxed crystal structure (computed, machine-learned potential, ±0.03 eV/atom)

LiMo2P3O12
Space group C2 (No. 5), 72 atoms in the conventional cell
Cell: a = 14.942 Å, b = 8.696 Å, c = 8.587 Å, β = 124.99 °
Li ×4 at 0.2461 0.8001 0.2437; neighbours 4 O at 2.03–2.43 Å
Mo ×4 at 0.3893 0.2498 0.1717; neighbours 6 O at 1.94–2.07 Å
Mo ×4 at 0.3905 0.7520 0.6708; neighbours 6 O at 1.95–2.07 Å
P ×4 at 0.3552 0.8986 0.0020; neighbours 4 O at 1.52 Å
P ×4 at 0.3525 0.1067 0.4980; neighbours 4 O at 1.51–1.54 Å
P ×2 at 0.5000 0.5411 0.5000; neighbours 4 O at 1.52 Å
P ×2 at 0.5000 0.4602 0.0000; neighbours 4 O at 1.51–1.54 Å
O ×4 at 0.0641 0.9430 0.6788; neighbours 1 P at 1.52 Å, 1 Mo at 1.98 Å
O ×4 at 0.6612 0.1583 0.6855; neighbours 1 P at 1.53 Å, 1 Mo at 1.94 Å
O ×4 at 0.3427 0.0741 0.9953; neighbours 1 P at 1.53 Å, 1 Mo at 1.98 Å
O ×4 at 0.4660 0.8494 0.1781; neighbours 1 P at 1.53 Å, 1 Mo at 1.95 Å
O ×4 at 0.5832 0.6471 0.5037; neighbours 1 P at 1.53 Å, 1 Mo at 1.98 Å
O ×4 at 0.4613 0.1546 0.6722; neighbours 1 P at 1.51 Å, 1 Mo at 2.01 Å
O ×4 at 0.2685 0.8265 0.0205; neighbours 1 P at 1.53 Å, 1 Mo at 2.07 Å, 1 Li at 2.14 Å
O ×4 at 0.2639 0.1828 0.5104; neighbours 1 P at 1.54 Å, 1 Mo at 2.00 Å, 1 Li at 2.43 Å
O ×4 at 0.3362 0.9323 0.4794; neighbours 1 P at 1.53 Å, 1 Li at 2.03 Å, 1 Mo at 2.07 Å
O ×4 at 0.5868 0.3562 0.0096; neighbours 1 P at 1.54 Å, 1 Mo at 2.01 Å, 1 Li at 2.11 Å
O ×4 at 0.0611 0.0559 0.1790; neighbours 1 P at 1.51 Å, 1 Mo at 2.01 Å
O ×4 at 0.6562 0.8536 0.1797; neighbours 1 P at 1.52 Å, 1 Mo at 1.99 Å
Volume 228.5 Å³ per formula unit, formation energy -2.299 eV/atom